## Crystal structure (calculated, ±3 kJ/mol per atom)

### KMoPO7
Space group P2_1/c (No. 14), 40 atoms in the conventional cell
Cell: a = 5.712 Å, b = 8.444 Å, c = 12.467 Å, β = 108.80 °
K ×4 at 0.0035 0.8812 0.8326; neighbours 10 O at 2.66–3.45 Å
Mo ×4 at 0.4440 0.7368 0.6145; neighbours 6 O at 1.70–2.43 Å
P ×4 at 0.5257 0.6330 0.8739; neighbours 4 O at 1.50–1.56 Å
O ×4 at 0.7278 0.6513 0.6543; neighbours 1 Mo at 1.70 Å, 2 K at 2.72–2.99 Å
O ×4 at 0.2412 0.5837 0.5697; neighbours 1 Mo at 1.71 Å, 2 K at 2.73–2.84 Å
O ×4 at 0.4012 0.6941 0.9601; neighbours 1 P at 1.56 Å, 1 Mo at 1.95 Å, 1 K at 2.80 Å
O ×4 at 0.4067 0.7416 0.7690; neighbours 1 P at 1.56 Å, 1 Mo at 2.01 Å, 2 K at 2.92–3.45 Å
O ×4 at 0.4307 0.4645 0.8400; neighbours 1 P at 1.53 Å, 1 Mo at 2.07 Å, 1 K at 2.80 Å
O ×4 at 0.8015 0.6469 0.9151; neighbours 1 P at 1.50 Å, 1 K at 2.66 Å
O ×4 at 0.0720 0.8846 0.6026; neighbours 1 Mo at 2.43 Å, 1 K at 3.02 Å
Volume 142.3 Å³ per formula unit, formation energy -1759 kJ/mol